Polymorphs of Na4MgCu2O4 (computed, machine-learned potential, ±7 kJ/mol)

A) Cm, 168.4 Å³ per formula unit, relative energy 0.0 kJ/mol
   Na: 3 to 5 O at 2.28–3.01 Å
   Mg: 3 O at 1.93–2.02 Å
   Cu: 2 O at 1.75 Å
   O: 0 to 2 Mg at 1.93–2.02 Å, 2 to 5 Na at 2.28–3.01 Å, 0 to 2 Cu at 1.75 Å

B) Pm, 155.5 Å³ per formula unit, relative energy 81.4 kJ/mol
   Na: 3 to 4 O at 2.23–2.60 Å
   Mg: 4 O at 1.95–2.08 Å
   Cu: 2 to 4 O at 1.95–2.08 Å
   O: 0 to 2 Mg at 1.95–2.08 Å, 2 to 5 Na at 2.23–2.60 Å, 0 to 2 Cu at 1.95–2.08 Å

C) Cm, 175.8 Å³ per formula unit, relative energy 112.0 kJ/mol
   Na: 2 to 4 O at 2.22–2.45 Å
   Mg: 4 O at 1.91–2.07 Å
   Cu: 2 to 4 O at 1.99–2.08 Å
   O: 0 to 2 Mg at 1.91–2.07 Å, 3 to 4 Na at 2.22–2.45 Å, 0 to 2 Cu at 1.99–2.08 Å

---

Polymorphs of Na4MgCu4O8 (±7 meV/atom)

a) P-1, 206.8 Å³ per formula unit, energy above the lowest 90 meV/atom; a = 5.579 Å, b = 5.643 Å, c = 6.953 Å, α = 103.4 °, β = 95.2 °, γ = 101.1 °
   Na: 5 to 6 O at 2.20–2.80 Å
   Mg: 4 O at 2.00–2.05 Å
   Cu: 4 to 5 O at 1.82–2.33 Å
   O: 2 to 3 Cu at 1.82–2.33 Å, 2 to 3 Na at 2.20–2.80 Å, 0 to 1 Mg at 2.00–2.05 Å

b) P1, 239.9 Å³ per formula unit, energy above the lowest 0 meV/atom; a = 5.503 Å, b = 5.574 Å, c = 8.496 Å, α = 80.5 °, β = 72.8 °, γ = 75.6 °
   Na: 3 to 5 O at 2.19–2.43 Å
   Mg: 5 O at 1.99–2.08 Å
   Cu: 4 O at 1.81–1.98 Å
   O: 2 Cu at 1.81–1.98 Å, 0 to 1 Mg at 1.99–2.08 Å, 2 to 3 Na at 2.19–2.43 Å

---

Polymorphs of Na4MgMo4O10 (±3 kcal/mol)

a) P1, 198.8 Å³ per formula unit, relative energy 19.2 kcal/mol
   Na: 6 O at 2.08–2.70 Å
   Mg: 6 O at 1.94–2.49 Å
   Mo: 6 O at 1.95–2.41 Å, 1 Mo at 2.50 Å
   O: 2 to 3 Mo at 1.95–2.41 Å, 2 to 3 Na at 2.08–2.70 Å, 0 to 1 Mg at 1.94–2.49 Å
b) P1, 214.4 Å³ per formula unit, relative energy 42.4 kcal/mol
   Na: 6 to 7 O at 2.14–2.99 Å
   Mg: 6 O at 2.03–2.24 Å
   Mo: 5 to 6 O at 1.92–2.25 Å, 0 to 2 Mo at 2.67 Å
   O: 0 to 1 Mg at 2.03–2.24 Å, 2 to 3 Mo at 1.92–2.25 Å, 2 to 3 Na at 2.14–2.99 Å
c) P1, 232.3 Å³ per formula unit, relative energy 13.3 kcal/mol
   Na: 5 to 8 O at 2.21–3.00 Å
   Mg: 6 O at 2.11–2.22 Å
   Mo: 4 to 6 O at 1.89–2.22 Å, 0 to 1 Mo at 2.22 Å
   O: 2 Mo at 1.89–2.22 Å, 0 to 1 Mg at 2.11–2.22 Å, 2 to 3 Na at 2.21–3.00 Å
d) C2, 230.5 Å³ per formula unit, relative energy 0.0 kcal/mol
   Na: 6 to 8 O at 2.29–2.93 Å
   Mg: 5 O at 1.96–2.13 Å
   Mo: 4 to 6 O at 1.90–2.70 Å, 0 to 1 Mo at 2.28 Å
   O: 2 Mo at 1.90–2.70 Å, 2 to 4 Na at 2.29–2.93 Å, 0 to 1 Mg at 1.96–2.13 Å

---

Polymorphs of Na4MgNi4O10 (±12 kJ/mol)

1) P1, 188.5 Å³ per formula unit, energy above the lowest 193.9 kJ/mol; a = 5.007 Å, b = 6.251 Å, c = 6.733 Å, α = 105.6 °, β = 98.4 °, γ = 106.8 °
   Na: 6 O at 2.15–2.51 Å
   Mg: 6 O at 2.06–2.37 Å
   Ni: 6 O at 1.84–2.24 Å
   O: 2 to 3 Ni at 1.84–2.24 Å, 1 to 3 Na at 2.15–2.51 Å, 0 to 1 Mg at 2.06–2.37 Å
2) P1, 190.1 Å³ per formula unit, energy above the lowest 147.9 kJ/mol; a = 5.017 Å, b = 6.052 Å, c = 6.894 Å, α = 107.0 °, β = 95.2 °, γ = 105.1 °
   Na: 6 O at 2.17–2.48 Å
   Mg: 6 O at 2.03–2.25 Å
   Ni: 6 O at 1.84–2.24 Å
   O: 2 to 3 Ni at 1.84–2.24 Å, 0 to 1 Mg at 2.03–2.25 Å, 1 to 3 Na at 2.17–2.48 Å
3) P1, 201.8 Å³ per formula unit, energy above the lowest 351.2 kJ/mol; a = 5.362 Å, b = 5.474 Å, c = 7.475 Å, α = 96.9 °, β = 107.5 °, γ = 100.9 °
   Na: 6 O at 2.16–2.91 Å
   Mg: 5 O at 1.99–2.28 Å
   Ni: 4 to 6 O at 1.80–2.08 Å
   O: 2 to 3 Ni at 1.80–2.08 Å, 1 to 3 Na at 2.16–2.91 Å, 0 to 1 Mg at 1.99–2.28 Å
4) P1, 192.3 Å³ per formula unit, energy above the lowest 0.0 kJ/mol; a = 4.964 Å, b = 6.256 Å, c = 6.948 Å, α = 109.4 °, β = 96.6 °, γ = 104.5 °
   Na: 6 O at 2.25–2.51 Å
   Mg: 6 O at 2.03–2.09 Å
   Ni: 6 O at 1.85–2.08 Å
   O: 2 to 3 Ni at 1.85–2.08 Å, 2 to 3 Na at 2.25–2.51 Å, 0 to 1 Mg at 2.03–2.09 Å

---

Polymorphs of Na4MgNi5O10 (±3 kcal/mol)

a) P1, 194.4 Å³ per formula unit, relative energy 30.1 kcal/mol
   Na: 6 O at 2.21–2.57 Å
   Mg: 6 O at 2.06–2.37 Å
   Ni: 6 O at 1.88–2.21 Å
   O: 3 Ni at 1.88–2.21 Å, 0 to 1 Mg at 2.06–2.37 Å, 2 to 3 Na at 2.21–2.57 Å

b) P-1, 190.4 Å³ per formula unit, relative energy 0.0 kcal/mol
   Na: 6 O at 2.21–2.38 Å
   Mg: 6 O at 2.10–2.15 Å
   Ni: 6 O at 1.89–2.23 Å
   O: 3 Ni at 1.89–2.23 Å, 0 to 1 Mg at 2.10–2.15 Å, 2 to 3 Na at 2.21–2.38 Å

c) P1, 235.5 Å³ per formula unit, relative energy 112.2 kcal/mol
   Na: 5 to 6 O at 2.19–2.82 Å
   Mg: 4 O at 1.94–2.01 Å
   Ni: 5 O at 1.83–2.32 Å
   O: 2 to 3 Ni at 1.83–2.32 Å, 1 to 3 Na at 2.19–2.82 Å, 0 to 1 Mg at 1.94–2.01 Å

---

Polymorphs of Na4MgTi2Si2O10 (±12 kJ/mol)

1) P-4m2, 226.8 Å³ per formula unit, energy above the lowest 48.0 kJ/mol
   Na: 6 O at 2.18–2.60 Å
   Mg: 4 O at 1.94 Å
   Ti: 5 O at 1.77–2.23 Å
   Si: 4 O at 1.63 Å
   O: 1 Ti at 1.77–2.23 Å, 2 to 4 Na at 2.18–2.60 Å, 0 to 1 Si at 1.63 Å, 0 to 1 Mg at 1.94 Å

2) P4mm, 233.4 Å³ per formula unit, energy above the lowest 290.1 kJ/mol
   Na: 6 O at 2.46–2.56 Å
   Mg: 5 O at 1.76–1.99 Å
   Ti: 5 O at 1.74–2.37 Å
   Si: 4 O at 1.62–1.65 Å
   O: 1 Ti at 1.74–2.37 Å, 2 to 4 Na at 2.46–2.56 Å, 0 to 1 Mg at 1.76–1.99 Å, 0 to 1 Si at 1.62–1.65 Å

3) Cm, 232.9 Å³ per formula unit, energy above the lowest 0.0 kJ/mol
   Na: 5 to 6 O at 2.19–2.81 Å
   Mg: 5 O at 1.95–2.04 Å
   Ti: 5 O at 1.76–2.23 Å
   Si: 4 O at 1.60–1.68 Å
   O: 1 Ti at 1.76–2.23 Å, 0 to 1 Mg at 1.95–2.04 Å, 2 to 4 Na at 2.19–2.81 Å, 0 to 1 Si at 1.60–1.68 Å

4) Pm, 228.5 Å³ per formula unit, energy above the lowest 28.2 kJ/mol
   Na: 5 to 6 O at 2.15–2.98 Å
   Mg: 4 O at 1.93–1.97 Å
   Ti: 5 O at 1.78–2.25 Å
   Si: 4 O at 1.60–1.65 Å
   O: 1 Ti at 1.78–2.25 Å, 2 to 4 Na at 2.15–2.98 Å, 0 to 1 Mg at 1.93–1.97 Å, 0 to 1 Si at 1.60–1.65 Å